Crystal structures (computed, ±1.2 kcal/mol per atom)

Cs15W7N19
Space group P-1 (No. 2), 82 atoms in the conventional cell
Cell: a = 7.496 Å, b = 13.057 Å, c = 20.046 Å, α = 89.72 °, β = 85.58 °, γ = 81.19 °
Cs ×2 at 0.5053 0.3736 0.5684; neighbours 8 N at 2.89–3.98 Å
Cs ×2 at 0.6357 0.8753 0.3420; neighbours 6 N at 2.97–3.61 Å
Cs ×2 at 0.7008 0.9882 0.8061; neighbours 6 N at 2.95–3.69 Å
Cs ×2 at 0.9475 0.9553 0.6185; neighbours 7 N at 2.88–3.69 Å
Cs ×2 at 0.7220 0.2586 0.7300; neighbours 6 N at 2.92–3.77 Å
Cs ×2 at 0.8690 0.8238 0.1719; neighbours 6 N at 3.03–3.78 Å
Cs ×2 at 0.8819 0.1051 0.1038; neighbours 6 N at 3.00–3.31 Å
Cs ×2 at 0.7119 0.9199 0.0016; neighbours 5 N at 2.88–3.48 Å
Cs ×2 at 0.6139 0.1062 0.4737; neighbours 7 N at 3.04–3.89 Å
Cs ×2 at 0.5418 0.5585 0.7218; neighbours 7 N at 3.07–3.63 Å
Cs ×2 at 0.9711 0.6615 0.9879; neighbours 7 N at 2.84–3.83 Å
Cs ×2 at 0.9711 0.3226 0.2162; neighbours 8 N at 3.02–4.10 Å
Cs ×2 at 0.7458 0.7262 0.6043; neighbours 6 N at 2.92–3.73 Å
Cs ×2 at 0.6381 0.6006 0.1536; neighbours 6 N at 2.80–3.75 Å
Cs ×1 at 0.0000 0.5000 0.5000; neighbours 6 N at 3.11–3.26 Å
Cs ×1 at 0.5000 0.5000 0.0000; neighbours 6 N at 3.09–3.29 Å
W ×2 at 0.5596 0.7251 0.8808; neighbours 4 N at 1.77–1.93 Å
W ×2 at 0.9071 0.5805 0.3156; neighbours 4 N at 1.78–1.95 Å
W ×2 at 0.7572 0.3413 0.3973; neighbours 4 N at 1.78–1.96 Å
W ×2 at 0.9668 0.2283 0.5563; neighbours 4 N at 1.80–1.98 Å
W ×2 at 0.8383 0.4597 0.8562; neighbours 4 N at 1.77–1.94 Å
W ×2 at 0.6460 0.1450 0.2732; neighbours 4 N at 1.80–1.98 Å
W ×2 at 0.6764 0.2201 0.9412; neighbours 4 N at 1.81–1.98 Å
N ×2 at 0.7461 0.7936 0.8828; neighbours 1 W at 1.77 Å, 5 Cs at 2.88–3.29 Å
N ×2 at 0.9886 0.6669 0.3782; neighbours 2 W at 1.89–1.98 Å, 5 Cs at 3.20–3.98 Å
N ×2 at 0.5420 0.9045 0.6837; neighbours 1 W at 1.80 Å, 5 Cs at 2.98–3.46 Å
N ×2 at 0.5769 0.2223 0.1916; neighbours 2 W at 1.90–1.98 Å, 4 Cs at 3.00–3.69 Å
N ×2 at 0.6509 0.5799 0.8651; neighbours 2 W at 1.93 Å, 5 Cs at 3.07–3.83 Å
N ×2 at 0.4674 0.6023 0.5753; neighbours 1 W at 1.78 Å, 5 Cs at 2.89–3.89 Å
N ×2 at 0.8347 0.8677 0.4646; neighbours 1 W at 1.82 Å, 6 Cs at 2.97–3.50 Å
N ×2 at 0.8766 0.2880 0.4727; neighbours 2 W at 1.89–1.97 Å, 5 Cs at 3.10–3.69 Å
N ×2 at 0.8720 0.1203 0.9411; neighbours 1 W at 1.81 Å, 7 Cs at 3.03–3.63 Å
N ×2 at 0.7887 0.1670 0.5963; neighbours 1 W at 1.80 Å, 5 Cs at 2.88–3.45 Å
N ×2 at 0.7437 0.2362 0.3353; neighbours 2 W at 1.88–1.98 Å, 5 Cs at 3.13–3.73 Å
N ×2 at 0.9814 0.5146 0.0978; neighbours 1 W at 1.77 Å, 4 Cs at 2.80–3.45 Å
N ×2 at 0.5809 0.2517 0.0349; neighbours 2 W at 1.92–1.98 Å, 4 Cs at 3.13–3.70 Å
N ×2 at 0.7496 0.3433 0.8946; neighbours 2 W at 1.89–1.98 Å, 5 Cs at 3.11–3.52 Å
N ×2 at 0.8208 0.0367 0.2498; neighbours 1 W at 1.81 Å, 6 Cs at 3.08–4.10 Å
N ×2 at 0.9245 0.4369 0.7643; neighbours 2 W at 1.91–1.95 Å, 5 Cs at 3.08–3.78 Å
N ×2 at 0.8796 0.4493 0.3547; neighbours 2 W at 1.91–1.96 Å, 5 Cs at 3.21–3.65 Å
N ×2 at 0.6945 0.6418 0.2908; neighbours 1 W at 1.78 Å, 6 Cs at 2.88–3.67 Å
N ×2 at 0.5061 0.1762 0.8935; neighbours 1 W at 1.81 Å, 5 Cs at 2.96–3.77 Å
Volume 966.6 Å³ per formula unit, formation energy -413 kcal/mol

Dy2Mo2C3
Space group C2/m (No. 12), 14 atoms in the conventional cell
Cell: a = 11.647 Å, b = 3.310 Å, c = 5.675 Å, β = 111.96 °
Dy ×4 at 0.3905 0.0000 0.1771; neighbours 5 C at 2.43–2.52 Å, 7 Mo at 3.15–3.47 Å, 6 Dy at 3.31–3.79 Å
Mo ×4 at 0.1559 0.0000 0.3275; neighbours 4 C at 2.06–2.16 Å, 4 Mo at 2.86–3.31 Å, 7 Dy at 3.15–3.47 Å
C ×4 at 0.2484 0.0000 0.7350; neighbours 3 Mo at 2.10–2.16 Å, 3 Dy at 2.43–2.49 Å
C ×2 at 0.5000 0.5000 0.0000; neighbours 2 Mo at 2.06 Å, 4 Dy at 2.52 Å
Volume 101.5 Å³ per formula unit, formation energy -69 kcal/mol

Sr5NiN4
Space group P1 (No. 1), 80 atoms in the conventional cell
Cell: a = 9.602 Å, b = 11.909 Å, c = 15.287 Å, α = 91.00 °, β = 91.33 °, γ = 106.05 °
Sr: neighbours 2 to 6 N at 2.43–3.36 Å
Ni: neighbours 1 to 3 N at 1.72–1.89 Å, 0 to 1 Ni at 2.20 Å
N: neighbours 4 to 6 Sr at 2.43–3.36 Å, 0 to 1 N at 1.28–1.31 Å, 0 to 2 Ni at 1.72–1.89 Å
Volume 209.9 Å³ per formula unit, formation energy -86 kcal/mol

Crystal structures (±5 kJ/mol per atom)

Mg2CClO6
Space group R3c (No. 161), 180 atoms in the conventional cell
Cell: a = 23.278 Å, c = 7.436 Å
Mg ×18; neighbours 6 O at 1.97–2.27 Å
Mg ×18; neighbours 6 O at 1.99–2.18 Å
C ×18; neighbours 3 O at 1.26–1.29 Å
Cl ×18; neighbours 1 O at 1.57 Å
O ×18; neighbours 1 Cl at 1.57 Å, 1 Mg at 2.27 Å
O ×18; neighbours 1 C at 1.29 Å, 2 Mg at 1.99–2.08 Å
O ×18; neighbours 1 C at 1.29 Å, 2 Mg at 2.08–2.10 Å
O ×18; neighbours 1 C at 1.26 Å, 2 Mg at 2.03–2.18 Å
O ×18; neighbours 1 O at 1.56 Å, 3 Mg at 1.98–2.04 Å
O ×18; neighbours 1 O at 1.56 Å, 2 Mg at 1.97 Å
Volume 193.9 Å³ per formula unit, formation energy -1490 kJ/mol

---

LiCo2O4
Space group C2/m (No. 12), 14 atoms in the conventional cell
Cell: a = 9.606 Å, b = 2.796 Å, c = 4.817 Å, β = 100.42 °
Li ×2; neighbours 6 O at 2.09 Å
Co ×4; neighbours 6 O at 1.87–1.90 Å
O ×4; neighbours 3 Co at 1.88–1.90 Å, 2 Li at 2.10 Å
O ×4; neighbours 3 Co at 1.87 Å, 1 Li at 2.09 Å
Volume 63.6 Å³ per formula unit, formation energy -967 kJ/mol

---

Li2VOF3
Space group P1 (No. 1), 28 atoms in the conventional cell
Cell: a = 4.890 Å, b = 5.057 Å, c = 11.259 Å, α = 90.01 °, β = 90.64 °, γ = 90.02 °
Li ×1; neighbours 4 F at 1.99–2.01 Å, 2 O at 2.13–2.17 Å
Li ×1; neighbours 5 F at 1.84–2.30 Å
Li ×1; neighbours 2 O at 1.91 Å, 2 F at 2.15–2.29 Å
Li ×1; neighbours 6 F at 1.84–2.28 Å
Li ×1; neighbours 6 F at 1.84–2.28 Å
Li ×1; neighbours 4 F at 1.98–2.01 Å, 2 O at 2.12–2.18 Å
Li ×1; neighbours 5 F at 1.84–2.27 Å
Li ×1; neighbours 2 O at 1.91 Å, 3 F at 2.19–2.33 Å
V ×1; neighbours 2 O at 1.90–1.93 Å, 4 F at 1.95–2.04 Å
V ×1; neighbours 2 O at 1.86–1.90 Å, 4 F at 2.03–2.05 Å
V ×1; neighbours 2 O at 1.90–1.93 Å, 4 F at 1.95–2.04 Å
V ×1; neighbours 2 O at 1.86–1.90 Å, 4 F at 2.03–2.05 Å
O ×1; neighbours 2 V at 1.86–1.93 Å, 2 Li at 1.91–2.13 Å
O ×1; neighbours 2 V at 1.90 Å, 2 Li at 1.92–2.18 Å
O ×1; neighbours 2 V at 1.86–1.93 Å, 2 Li at 1.91–2.12 Å
O ×1; neighbours 2 V at 1.90 Å, 2 Li at 1.91–2.17 Å
F ×1; neighbours 2 Li at 1.84–2.21 Å, 2 V at 2.03 Å
F ×1; neighbours 4 Li at 1.87–2.33 Å, 1 V at 1.95 Å
F ×1; neighbours 3 Li at 1.93–2.29 Å, 1 V at 2.03 Å
F ×1; neighbours 3 Li at 1.92–2.05 Å, 1 V at 2.05 Å
F ×1; neighbours 4 Li at 1.84–2.26 Å, 1 V at 2.01 Å
F ×1; neighbours 2 Li at 1.87–2.28 Å, 2 V at 2.02 Å
F ×1; neighbours 2 Li at 1.84–2.22 Å, 2 V at 2.03 Å
F ×1; neighbours 3 Li at 1.93–2.29 Å, 1 V at 2.03 Å
F ×1; neighbours 3 Li at 1.87–2.27 Å, 1 V at 1.95 Å
F ×1; neighbours 4 Li at 1.84–2.23 Å, 1 V at 2.01 Å
F ×1; neighbours 3 Li at 1.92–2.05 Å, 1 V at 2.05 Å
F ×1; neighbours 2 Li at 1.87–2.28 Å, 2 V at 2.02 Å
Volume 69.6 Å³ per formula unit, formation energy -1987 kJ/mol

---

MgCuTi3O8
Space group C2 (No. 5), 26 atoms in the conventional cell
Cell: a = 5.552 Å, b = 5.552 Å, c = 9.284 Å, β = 90.61 °
Mg ×2; neighbours 6 O at 1.97–2.11 Å
Ti ×2; neighbours 6 O at 1.88–1.97 Å
Ti ×4; neighbours 6 O at 1.77–2.26 Å
Cu ×2; neighbours 4 O at 2.00–2.02 Å
O ×4; neighbours 3 Ti at 1.88–2.04 Å
O ×4; neighbours 2 Ti at 1.83–2.14 Å, 1 Mg at 2.11 Å
O ×4; neighbours 1 Ti at 1.77 Å, 2 Cu at 2.00–2.02 Å
O ×4; neighbours 3 Ti at 1.97–2.26 Å, 2 Mg at 1.97 Å
Volume 143.1 Å³ per formula unit, formation energy -3399 kJ/mol

---

C4H21B12IS2
Space group P2_1/c (No. 14), 160 atoms in the conventional cell
Cell: a = 9.623 Å, b = 13.564 Å, c = 13.297 Å, β = 113.72 °
B ×4; neighbours 1 H at 1.19 Å, 5 B at 1.76–1.79 Å
B ×4; neighbours 1 H at 1.19 Å, 5 B at 1.76–1.79 Å
B ×4; neighbours 5 B at 1.75 Å, 1 S at 1.89 Å
B ×4; neighbours 5 B at 1.76 Å, 1 I at 2.19 Å
B ×4; neighbours 1 H at 1.19 Å, 5 B at 1.76–1.79 Å
B ×4; neighbours 1 H at 1.19 Å, 5 B at 1.77 Å
B ×4; neighbours 1 H at 1.19 Å, 5 B at 1.75–1.80 Å
B ×4; neighbours 1 H at 1.19 Å, 5 B at 1.76–1.80 Å
B ×4; neighbours 1 H at 1.19 Å, 5 B at 1.75–1.80 Å
B ×4; neighbours 1 H at 1.19 Å, 5 B at 1.76–1.80 Å
B ×4; neighbours 1 H at 1.19 Å, 5 B at 1.77–1.79 Å
B ×4; neighbours 5 B at 1.75 Å, 1 S at 1.89 Å
H ×4; neighbours 1 B at 1.19 Å
H ×4; neighbours 1 C at 1.09 Å
H ×4; neighbours 1 C at 1.08 Å
H ×4; neighbours 1 C at 1.09 Å
H ×4; neighbours 1 C at 1.09 Å
H ×4; neighbours 1 C at 1.09 Å
H ×4; neighbours 1 C at 1.09 Å
H ×4; neighbours 1 B at 1.19 Å
H ×4; neighbours 1 B at 1.19 Å
H ×4; neighbours 1 C at 1.09 Å
H ×4; neighbours 1 C at 1.09 Å
H ×4; neighbours 1 C at 1.09 Å
H ×4; neighbours 1 B at 1.19 Å
H ×4; neighbours 1 C at 1.09 Å
H ×4; neighbours 1 C at 1.09 Å
H ×4; neighbours 1 B at 1.19 Å
H ×4; neighbours 1 B at 1.19 Å
H ×4; neighbours 1 B at 1.19 Å
H ×4; neighbours 1 C at 1.09 Å
H ×4; neighbours 1 B at 1.19 Å
H ×4; neighbours 1 B at 1.19 Å
C ×4; neighbours 3 H at 1.08 Å, 1 S at 1.79 Å
C ×4; neighbours 3 H at 1.09 Å, 1 S at 1.79 Å
C ×4; neighbours 3 H at 1.09 Å, 1 S at 1.79 Å
C ×4; neighbours 3 H at 1.09 Å, 1 S at 1.79 Å
S ×4; neighbours 2 C at 1.79 Å, 1 B at 1.89 Å
S ×4; neighbours 2 C at 1.79 Å, 1 B at 1.89 Å
I ×4; neighbours 1 B at 2.19 Å
Volume 397.2 Å³ per formula unit, formation energy -814 kJ/mol

---

TmMo2Fe10
Space group Immm (No. 71), 26 atoms in the conventional cell
Cell: a = 4.774 Å, b = 8.486 Å, c = 8.559 Å
Tm ×2; neighbours 18 Fe at 2.97–3.24 Å, 2 Mo at 3.07 Å
Fe ×4; neighbours 9 Fe at 2.47–3.55 Å, 2 Mo at 2.75 Å, 2 Tm at 2.97 Å
Fe ×4; neighbours 8 Fe at 2.44–2.64 Å, 2 Mo at 2.64 Å, 2 Tm at 3.08 Å
Fe ×8; neighbours 8 Fe at 2.39–2.61 Å, 2 Mo at 2.61 Å, 2 Tm at 3.24 Å
Fe ×4; neighbours 9 Fe at 2.45–2.69 Å, 4 Mo at 2.94 Å, 1 Tm at 3.02 Å
Mo ×4; neighbours 1 Mo at 2.42 Å, 12 Fe at 2.61–2.94 Å, 1 Tm at 3.07 Å
Volume 173.4 Å³ per formula unit, formation energy 28 kJ/mol